Relaxed crystal structures (computed, ±0.05 eV/atom)

Y4NiSn8
Space group Pmm2 (No. 25), 13 atoms in the conventional cell
Cell: a = 4.315 Å, b = 4.363 Å, c = 16.663 Å
Y ×1; neighbours 10 Sn at 3.15–3.49 Å, 1 Ni at 3.58 Å, 6 Y at 3.95–4.36 Å
Y ×1; neighbours 10 Sn at 3.11–3.28 Å, 6 Y at 4.11–4.36 Å
Y ×1; neighbours 10 Sn at 3.24–3.69 Å, 4 Ni at 3.37 Å, 6 Y at 4.11–4.36 Å
Y ×1; neighbours 10 Sn at 3.12–3.38 Å, 6 Y at 3.95–4.36 Å
Ni ×1; neighbours 5 Sn at 2.44–2.51 Å, 5 Y at 3.37–3.58 Å
Sn ×1; neighbours 1 Ni at 2.44 Å, 2 Sn at 2.89 Å, 6 Y at 3.24–3.28 Å
Sn ×1; neighbours 2 Sn at 2.94 Å, 6 Y at 3.12–3.49 Å
Sn ×1; neighbours 2 Sn at 2.94 Å, 6 Y at 3.15–3.38 Å
Sn ×1; neighbours 2 Sn at 2.89 Å, 6 Y at 3.11–3.69 Å
Sn ×1; neighbours 2 Ni at 2.51 Å, 4 Sn at 3.07 Å, 4 Y at 3.19–3.41 Å
Sn ×1; neighbours 4 Sn at 3.07 Å, 4 Y at 3.26 Å
Sn ×1; neighbours 2 Ni at 2.50 Å, 4 Sn at 3.07 Å, 4 Y at 3.17–3.43 Å
Sn ×1; neighbours 4 Sn at 3.07 Å, 4 Y at 3.25–3.28 Å
Volume 313.7 Å³ per formula unit, formation energy -0.690 eV/atom

---

AgNTeO5
Space group Pbcn (No. 60), 32 atoms in the conventional cell
Cell: a = 5.561 Å, b = 14.003 Å, c = 5.280 Å
Ag ×4; neighbours 6 O at 2.33–2.68 Å
Te ×4; neighbours 4 O at 1.92–2.08 Å
N ×4; neighbours 3 O at 1.24–1.26 Å
O ×8; neighbours 2 Te at 1.92–2.08 Å, 1 Ag at 2.33 Å
O ×8; neighbours 1 N at 1.24 Å, 1 Ag at 2.57 Å
O ×4; neighbours 1 N at 1.26 Å, 2 Ag at 2.68 Å
Volume 102.8 Å³ per formula unit, formation energy -0.611 eV/atom